Relaxed crystal structures (computed, ±0.05 eV/atom)

### BaTi2O5
Space group P-1 (No. 2), 24 atoms in the conventional cell
Cell: a = 3.923 Å, b = 8.644 Å, c = 9.367 Å, α = 77.16 °, β = 89.89 °, γ = 77.04 °
Ba ×1 at 0.5000 0.0000 0.5000; neighbours 12 O at 2.78–2.99 Å
Ba ×2 at 0.6297 0.7383 0.9819; neighbours 12 O at 2.68–3.25 Å
Ti ×2 at 0.1634 0.6671 0.6943; neighbours 6 O at 1.72–2.46 Å
Ti ×2 at 0.7881 0.4143 0.6275; neighbours 6 O at 1.79–2.14 Å, 1 Ti at 2.89 Å
Ti ×2 at 0.9981 0.0787 0.7890; neighbours 6 O at 1.77–2.15 Å, 1 Ti at 2.89 Å
O ×1 at 0.0000 0.0000 0.0000; neighbours 2 Ti at 1.94 Å, 4 Ba at 2.98 Å
O ×2 at 0.0503 0.8854 0.7115; neighbours 2 Ti at 1.88–1.94 Å, 4 Ba at 2.78–3.24 Å
O ×2 at 0.2091 0.5774 0.8781; neighbours 1 Ti at 1.72 Å, 3 Ba at 2.68 Å
O ×2 at 0.2630 0.4700 0.6014; neighbours 4 Ti at 2.01–2.14 Å
O ×2 at 0.3278 0.3497 0.3382; neighbours 3 Ti at 1.99–2.08 Å, 2 Ba at 2.99–3.25 Å
O ×2 at 0.5467 0.9274 0.2109; neighbours 2 Ti at 1.77–2.15 Å, 3 Ba at 2.91–2.98 Å
O ×2 at 0.1085 0.7822 0.4277; neighbours 3 Ti at 1.84–2.46 Å, 2 Ba at 2.87 Å
O ×2 at 0.1548 0.6940 0.1840; neighbours 2 Ti at 1.79–1.99 Å, 2 Ba at 2.68–2.70 Å
Volume 100.5 Å³ per formula unit, formation energy -3.396 eV/atom

---

### MgNbIr2
Space group I4/mmm (No. 139), 8 atoms in the conventional cell
Cell: a = 4.198 Å, c = 6.928 Å
Mg ×2 at 0.0000 0.0000 0.5000; neighbours 8 Ir at 2.72 Å, 6 Nb at 2.97–3.46 Å
Nb ×2 at 0.5000 0.5000 0.5000; neighbours 8 Ir at 2.72 Å, 6 Mg at 2.97–3.46 Å
Ir ×4 at 0.0000 0.5000 0.7500; neighbours 4 Nb at 2.72 Å, 4 Mg at 2.72 Å, 6 Ir at 2.97–3.46 Å
Volume 61.0 Å³ per formula unit, formation energy -0.495 eV/atom
Same arrangement of atoms: TiRh2In, TaNbRu2, FeRh2Sn, ScHfIr2

---

### RbMg6BO7
Space group Cm (No. 8), 30 atoms in the conventional cell
Cell: a = 7.372 Å, b = 7.547 Å, c = 6.947 Å, β = 90.57 °
Rb ×2 at 0.4448 0.5000 0.9949; neighbours 6 O at 2.47–2.71 Å
Mg ×2 at 0.0458 0.5000 0.0019; neighbours 3 O at 1.98–2.00 Å
Mg ×2 at 0.0768 0.5000 0.5021; neighbours 3 O at 1.96–2.04 Å
Mg ×4 at 0.7385 0.3078 0.7358; neighbours 3 O at 1.98–2.04 Å
Mg ×4 at 0.7439 0.3141 0.2642; neighbours 4 O at 1.98–2.04 Å
B ×2 at 0.4423 0.5000 0.4969; neighbours 4 O at 1.43–1.60 Å
O ×2 at 0.5626 0.5000 0.6621; neighbours 1 B at 1.44 Å, 2 Mg at 2.01 Å, 1 Rb at 2.48 Å
O ×2 at 0.5557 0.5000 0.3312; neighbours 1 B at 1.43 Å, 2 Mg at 2.03 Å, 1 Rb at 2.47 Å
O ×2 at 0.9367 0.5000 0.2614; neighbours 4 Mg at 1.96–2.00 Å
O ×4 at 0.1849 0.7282 0.0011; neighbours 3 Mg at 1.98–2.00 Å, 2 Rb at 2.58–2.71 Å
O ×4 at 0.3000 0.6603 0.4987; neighbours 1 B at 1.60 Å, 3 Mg at 2.04 Å
Volume 193.3 Å³ per formula unit, formation energy -2.400 eV/atom

---

Relaxed crystal structures (±1.2 kcal/mol per atom)

### Ce3Os
Space group Pnma (No. 62), 16 atoms in the conventional cell
Cell: a = 7.308 Å, b = 9.585 Å, c = 6.387 Å
Ce ×8 at 0.6738 0.5621 0.3368
Ce ×4 at 0.5402 0.7500 0.8685
Os ×4 at 0.8823 0.7500 0.0586
Volume 111.9 Å³ per formula unit, formation energy -10 kcal/mol

### Ba4In6O13
Space group Iba2 (No. 45), 92 atoms in the conventional cell
Cell: a = 11.781 Å, b = 20.910 Å, c = 5.777 Å
Ba ×8 at 0.8691 0.8441 0.9933
Ba ×8 at 0.8764 0.6640 0.9999
In ×8 at 0.8940 0.5478 0.4944
In ×8 at 0.6285 0.5367 0.9352
In ×8 at 0.1240 0.7525 0.9989
O ×8 at 0.2495 0.7524 0.2499
O ×8 at 0.6322 0.6317 0.0025
O ×8 at 0.4225 0.9545 0.1270
O ×8 at 0.2196 0.9647 0.6010
O ×4 at 0.0000 0.0000 0.7101
O ×8 at 0.9972 0.7597 0.2435
O ×8 at 0.1169 0.6453 0.0170
Volume 355.8 Å³ per formula unit, formation energy -1211 kcal/mol